Relaxed crystal structures (calculated, ±0.05 eV/atom)

Cs2LiNdCl6
Space group Fm-3m (No. 225), 40 atoms in the conventional cell
Cell: a = 10.485 Å
Cs ×8; neighbours 12 Cl at 3.71 Å
Li ×4; neighbours 6 Cl at 2.55 Å
Nd ×4; neighbours 6 Cl at 2.69 Å
Cl ×24; neighbours 1 Li at 2.55 Å, 1 Nd at 2.69 Å, 4 Cs at 3.71 Å
Volume 288.1 Å³ per formula unit, formation energy -2.469 eV/atom
Same arrangement of atoms: Ba2CoWO6, Rb2LiPrCl6, Cs2AgTaCl6, Cs2NaCeF6

---

Bi8Se7
Space group P-3m1 (No. 164), 45 atoms in the conventional cell
Cell: a = 4.225 Å, c = 85.445 Å
Bi ×2; neighbours 6 Se at 2.89–3.07 Å
Bi ×2; neighbours 3 Se at 3.43 Å
Bi ×2; neighbours 3 Se at 3.43 Å
Bi ×2; neighbours 6 Se at 2.89–3.06 Å
Bi ×2; neighbours 3 Se at 3.44 Å
Bi ×2; neighbours 6 Se at 2.90–3.05 Å
Bi ×2; neighbours 3 Se at 3.43 Å
Bi ×2; neighbours 6 Se at 2.87–3.09 Å
Bi ×2; neighbours 6 Se at 2.87–3.09 Å
Bi ×2; neighbours 6 Se at 2.89–3.06 Å
Bi ×2; neighbours 3 Se at 3.43 Å
Bi ×2; neighbours 6 Se at 2.90–3.05 Å
Se ×2; neighbours 6 Bi at 2.90–3.43 Å
Se ×2; neighbours 6 Bi at 2.89–3.43 Å
Se ×2; neighbours 3 Bi at 2.87 Å
Se ×2; neighbours 6 Bi at 2.89–3.43 Å
Se ×2; neighbours 6 Bi at 2.89–3.44 Å
Se ×2; neighbours 6 Bi at 3.06 Å
Se ×2; neighbours 3 Bi at 2.87 Å
Se ×2; neighbours 6 Bi at 2.90–3.43 Å
Se ×2; neighbours 6 Bi at 3.05–3.09 Å
Se ×2; neighbours 6 Bi at 3.05–3.09 Å
Se ×1; neighbours 6 Bi at 3.06 Å
Volume 440.3 Å³ per formula unit, formation energy -0.252 eV/atom

---

CrN2
Space group P1 (No. 1), 12 atoms in the conventional cell
Cell: a = 4.788 Å, b = 5.244 Å, c = 7.576 Å, α = 109.90 °, β = 106.28 °, γ = 90.30 °
Cr ×1; neighbours 4 N at 1.57–1.86 Å
Cr ×1; neighbours 4 N at 1.62–1.86 Å
Cr ×1; neighbours 4 N at 1.64–1.93 Å
Cr ×1; neighbours 5 N at 1.62–2.17 Å
N ×1; neighbours 2 Cr at 1.74–1.77 Å
N ×1; neighbours 1 Cr at 1.57 Å
N ×1; neighbours 3 Cr at 1.71–2.17 Å
N ×1; neighbours 2 Cr at 1.62–1.93 Å
N ×1; neighbours 2 Cr at 1.62–1.86 Å
N ×1; neighbours 2 Cr at 1.71–1.76 Å
N ×1; neighbours 3 Cr at 1.76–1.99 Å
N ×1; neighbours 2 Cr at 1.64–1.97 Å
Volume 42.7 Å³ per formula unit, formation energy 0.527 eV/atom

---

CdCu3VSe4
Space group P-43m (No. 215), 9 atoms in the conventional cell
Cell: a = 5.779 Å
V ×1; neighbours 4 Se at 2.40 Å
Cd ×1; neighbours 4 Se at 2.61 Å
Cu ×3; neighbours 4 Se at 2.47 Å
Se ×4; neighbours 1 V at 2.40 Å, 3 Cu at 2.47 Å, 1 Cd at 2.61 Å
Volume 193.0 Å³ per formula unit, formation energy -0.387 eV/atom
Same arrangement of atoms: Cu3NiHgSe4, Cu3PbScSe4, BaCu3YSe4, Cu3PbCrSe4

---

BN4S4F3
Space group P2_1/c (No. 14), 48 atoms in the conventional cell
Cell: a = 6.938 Å, b = 10.161 Å, c = 12.205 Å, β = 119.86 °
B ×4; neighbours 3 F at 1.38 Å, 1 N at 1.58 Å
S ×4; neighbours 2 N at 1.60–1.65 Å
S ×4; neighbours 2 N at 1.55–1.58 Å
S ×4; neighbours 2 N at 1.55–1.58 Å
S ×4; neighbours 2 N at 1.60–1.65 Å
N ×4; neighbours 2 S at 1.58 Å
N ×4; neighbours 2 S at 1.55–1.60 Å
N ×4; neighbours 2 S at 1.55–1.60 Å
N ×4; neighbours 1 B at 1.58 Å, 2 S at 1.65 Å
F ×4; neighbours 1 B at 1.39 Å
F ×4; neighbours 1 B at 1.38 Å
F ×4; neighbours 1 B at 1.39 Å
Volume 186.5 Å³ per formula unit, formation energy -0.569 eV/atom

---

Sr2CoClO3
Space group P4/nmm (No. 129), 14 atoms in the conventional cell
Cell: a = 3.910 Å, c = 14.131 Å
Sr ×2; neighbours 9 O at 2.47–2.79 Å
Sr ×2; neighbours 4 O at 2.54 Å, 5 Cl at 2.99–3.25 Å
Co ×2; neighbours 5 O at 1.83–1.99 Å
Cl ×2; neighbours 5 Sr at 2.99–3.25 Å
O ×2; neighbours 1 Co at 1.83 Å, 5 Sr at 2.47–2.79 Å
O ×4; neighbours 2 Co at 1.99 Å, 4 Sr at 2.54–2.67 Å
Volume 108.0 Å³ per formula unit, formation energy -2.450 eV/atom
Same arrangement of atoms: Sr2FeClO3, Sr2NiClO3

---

Os3C9SO13
Space group C2/c (No. 15), 208 atoms in the conventional cell
Cell: a = 27.872 Å, b = 8.718 Å, c = 13.767 Å, β = 104.35 °
Os ×8; neighbours 3 C at 1.87–1.96 Å, 1 O at 2.16 Å, 2 Os at 2.67–2.70 Å
Os ×8; neighbours 3 C at 1.89–1.92 Å, 1 O at 2.10 Å, 1 Os at 2.70 Å
Os ×8; neighbours 3 C at 1.88–1.92 Å, 1 O at 2.12 Å, 1 Os at 2.67 Å
C ×8; neighbours 1 O at 1.15 Å, 1 Os at 1.87 Å
C ×8; neighbours 1 O at 1.14 Å, 1 Os at 1.95 Å
C ×8; neighbours 1 O at 1.14 Å, 1 Os at 1.96 Å
C ×8; neighbours 1 O at 1.14 Å, 1 Os at 1.90 Å
C ×8; neighbours 1 O at 1.14 Å, 1 Os at 1.92 Å
C ×8; neighbours 1 O at 1.14 Å, 1 Os at 1.89 Å
C ×8; neighbours 1 O at 1.15 Å, 1 Os at 1.88 Å
C ×8; neighbours 1 O at 1.14 Å, 1 Os at 1.92 Å
C ×8; neighbours 1 O at 1.14 Å, 1 Os at 1.91 Å
S ×8; neighbours 4 O at 1.43–1.50 Å
O ×8; neighbours 1 S at 1.48 Å, 1 Os at 2.16 Å
O ×8; neighbours 1 S at 1.50 Å, 1 Os at 2.10 Å
O ×8; neighbours 1 S at 1.50 Å, 1 Os at 2.12 Å
O ×8; neighbours 1 S at 1.43 Å
O ×8; neighbours 1 C at 1.15 Å
O ×8; neighbours 1 C at 1.14 Å
O ×8; neighbours 1 C at 1.14 Å
O ×8; neighbours 1 C at 1.14 Å
O ×8; neighbours 1 C at 1.14 Å
O ×8; neighbours 1 C at 1.14 Å
O ×8; neighbours 1 C at 1.15 Å
O ×8; neighbours 1 C at 1.14 Å
O ×8; neighbours 1 C at 1.14 Å
Volume 405.1 Å³ per formula unit, formation energy -0.799 eV/atom

---

NaCu2O3
Space group C2 (No. 5), 24 atoms in the conventional cell
Cell: a = 5.936 Å, b = 8.363 Å, c = 5.664 Å, β = 117.67 °
Na ×2; neighbours 6 O at 2.28–2.37 Å
Na ×2; neighbours 6 O at 2.28–2.34 Å
Cu ×2; neighbours 4 O at 1.95 Å
Cu ×2; neighbours 4 O at 1.87 Å
Cu ×2; neighbours 4 O at 1.82 Å
Cu ×2; neighbours 6 O at 1.96–2.36 Å
O ×4; neighbours 3 Cu at 1.82–2.36 Å, 2 Na at 2.28 Å
O ×4; neighbours 3 Cu at 1.82–2.11 Å, 2 Na at 2.30–2.37 Å
O ×4; neighbours 3 Cu at 1.87–1.96 Å, 2 Na at 2.34 Å
Volume 62.3 Å³ per formula unit, formation energy -0.999 eV/atom

---

Relaxed crystal structures (±5 kJ/mol per atom)

CdH7C3NO6
Space group Pna2_1 (No. 33), 72 atoms in the conventional cell
Cell: a = 6.924 Å, b = 9.511 Å, c = 10.670 Å
Cd ×4 at 0.1015 0.5067 0.9683; neighbours 6 O at 2.27–2.31 Å
H ×4 at 0.0612 0.7636 0.8126; neighbours 1 C at 1.10 Å
H ×4 at 0.1240 0.2316 0.0988; neighbours 1 C at 1.10 Å
H ×4 at 0.7561 0.0416 0.6720; neighbours 1 N at 1.03 Å
H ×4 at 0.7813 0.2016 0.6146; neighbours 1 N at 1.02 Å
H ×4 at 0.2982 0.5253 0.3323; neighbours 1 C at 1.10 Å
H ×4 at 0.9780 0.1076 0.6571; neighbours 1 N at 1.03 Å
H ×4 at 0.8274 0.1708 0.7676; neighbours 1 N at 1.02 Å
C ×4 at 0.1995 0.5320 0.2520; neighbours 1 H at 1.10 Å, 2 O at 1.24–1.27 Å
C ×4 at 0.2392 0.2094 0.0305; neighbours 1 H at 1.10 Å, 2 O at 1.25 Å
C ×4 at 0.9469 0.7920 0.8798; neighbours 1 H at 1.10 Å, 2 O at 1.25 Å
N ×4 at 0.8364 0.1320 0.6782; neighbours 4 H at 1.02 Å
O ×4 at 0.9232 0.7116 0.9726; neighbours 1 C at 1.26 Å, 1 Cd at 2.31 Å
O ×4 at 0.2653 0.2974 0.9441; neighbours 1 C at 1.26 Å, 1 Cd at 2.31 Å
O ×4 at 0.2774 0.5442 0.1451; neighbours 1 C at 1.27 Å, 1 Cd at 2.27 Å
O ×4 at 0.8522 0.9007 0.8559; neighbours 1 C at 1.25 Å, 1 Cd at 2.29 Å
O ×4 at 0.9778 0.4717 0.7709; neighbours 1 C at 1.24 Å, 1 Cd at 2.30 Å
O ×4 at 0.8313 0.4023 0.0476; neighbours 1 C at 1.25 Å, 1 Cd at 2.28 Å
Volume 175.7 Å³ per formula unit, formation energy -1614 kJ/mol

Rb3Os2Br9
Space group P6_3/mmc (No. 194), 28 atoms in the conventional cell
Cell: a = 7.329 Å, c = 17.837 Å
Rb ×4 at 0.6667 0.3333 0.0672; neighbours 12 Br at 3.50–3.88 Å
Rb ×2 at 0.0000 0.0000 0.7500; neighbours 12 Br at 3.57–3.66 Å
Os ×4 at 0.3333 0.6667 0.3258; neighbours 6 Br at 2.49–2.53 Å, 1 Os at 2.70 Å
Br ×6 at 0.0027 0.5013 0.7500; neighbours 2 Os at 2.53 Å, 4 Rb at 3.66–3.88 Å
Br ×12 at 0.1735 0.3470 0.4072; neighbours 1 Os at 2.49 Å, 4 Rb at 3.50–3.69 Å
Volume 414.9 Å³ per formula unit, formation energy -1330 kJ/mol
Same arrangement of atoms: Cs3Nb2I9, Cs3Mo2Cl9, Cs3W2Cl9, Rb3Mo2Cl9

MnSiO3
Space group P1 (No. 1), 50 atoms in the conventional cell
Cell: a = 5.826 Å, b = 8.727 Å, c = 12.379 Å, α = 71.41 °, β = 89.95 °, γ = 88.25 °
Mn ×1 at 0.1697 0.8875 0.3235; neighbours 5 O at 2.00–2.22 Å
Mn ×1 at 0.8426 0.2232 0.1470; neighbours 5 O at 2.06–2.16 Å
Mn ×1 at 0.1784 0.7703 0.8564; neighbours 5 O at 2.05–2.30 Å
Mn ×1 at 0.1921 0.8530 0.5842; neighbours 6 O at 2.07–2.50 Å
Mn ×1 at 0.3636 0.4911 0.7290; neighbours 5 O at 1.98–2.42 Å
Mn ×1 at 0.8208 0.1426 0.4127; neighbours 6 O at 2.08–2.60 Å
Mn ×1 at 0.6587 0.5127 0.2685; neighbours 5 O at 1.99–2.29 Å
Mn ×1 at 0.8773 0.2027 0.8628; neighbours 5 O at 1.97–2.63 Å
Mn ×1 at 0.8375 0.0962 0.6682; neighbours 5 O at 2.04–2.21 Å
Mn ×1 at 0.1140 0.9361 0.0561; neighbours 5 O at 2.00–2.53 Å
Si ×1 at 0.7904 0.6484 0.0359; neighbours 4 O at 1.59–1.66 Å
Si ×1 at 0.6125 0.8683 0.1764; neighbours 4 O at 1.59–1.66 Å
Si ×1 at 0.6649 0.7775 0.4357; neighbours 4 O at 1.60–1.67 Å
Si ×1 at 0.3436 0.2207 0.5677; neighbours 4 O at 1.60–1.69 Å
Si ×1 at 0.8655 0.5221 0.6406; neighbours 4 O at 1.59–1.68 Å
Si ×1 at 0.2601 0.3452 0.9700; neighbours 4 O at 1.59–1.69 Å
Si ×1 at 0.6760 0.7349 0.7772; neighbours 4 O at 1.61–1.67 Å
Si ×1 at 0.1464 0.4755 0.3617; neighbours 4 O at 1.57–1.69 Å
Si ×1 at 0.3462 0.2573 0.2304; neighbours 4 O at 1.60–1.66 Å
Si ×1 at 0.4103 0.1294 0.8263; neighbours 4 O at 1.59–1.67 Å
O ×1 at 0.8251 0.9843 0.1384; neighbours 1 Si at 1.60 Å, 2 Mn at 2.07–2.13 Å
O ×1 at 0.6577 0.0439 0.8325; neighbours 1 Si at 1.59 Å, 2 Mn at 2.03–2.21 Å
O ×1 at 0.4423 0.2605 0.8975; neighbours 2 Si at 1.67–1.69 Å, 2 Mn at 2.42–2.63 Å
O ×1 at 0.1243 0.6647 0.3159; neighbours 1 Si at 1.57 Å, 1 Mn at 2.00 Å
O ×1 at 0.1062 0.6078 0.6300; neighbours 1 Si at 1.59 Å, 2 Mn at 1.98–2.11 Å
O ×1 at 0.3252 0.4191 0.2731; neighbours 2 Si at 1.66–1.69 Å, 1 Mn at 2.12 Å
O ×1 at 0.2176 0.5199 0.8787; neighbours 1 Si at 1.59 Å, 2 Mn at 2.12 Å
O ×1 at 0.1212 0.1512 0.2693; neighbours 1 Si at 1.61 Å, 3 Mn at 2.16–2.48 Å
O ×1 at 0.3642 0.9544 0.1614; neighbours 1 Si at 1.59 Å, 2 Mn at 2.00–2.22 Å
O ×1 at 0.0263 0.7422 0.0106; neighbours 1 Si at 1.60 Å, 2 Mn at 2.03–2.05 Å
O ×1 at 0.4180 0.8496 0.4559; neighbours 1 Si at 1.60 Å, 2 Mn at 2.07–2.13 Å
O ×1 at 0.6626 0.6653 0.9156; neighbours 2 Si at 1.63 Å
O ×1 at 0.0323 0.2380 0.9941; neighbours 1 Si at 1.62 Å, 3 Mn at 1.97–2.53 Å
O ×1 at 0.6453 0.7472 0.3096; neighbours 2 Si at 1.66 Å, 1 Mn at 2.26 Å
O ×1 at 0.7006 0.5687 0.7378; neighbours 2 Si at 1.67 Å, 1 Mn at 2.11 Å
O ×1 at 0.3713 0.3326 0.0910; neighbours 2 Si at 1.60–1.65 Å
O ×1 at 0.8793 0.8916 0.4394; neighbours 1 Si at 1.63 Å, 3 Mn at 2.12–2.50 Å
O ×1 at 0.5892 0.1494 0.5447; neighbours 1 Si at 1.60 Å, 2 Mn at 2.04–2.13 Å
O ×1 at 0.9004 0.8398 0.7323; neighbours 1 Si at 1.61 Å, 3 Mn at 2.14–2.48 Å
O ×1 at 0.6173 0.7340 0.1085; neighbours 2 Si at 1.64–1.66 Å, 1 Mn at 2.29 Å
O ×1 at 0.8795 0.3279 0.6921; neighbours 1 Si at 1.61 Å, 2 Mn at 2.05–2.16 Å
O ×1 at 0.1876 0.0255 0.8717; neighbours 1 Si at 1.60 Å, 3 Mn at 2.21–2.32 Å
O ×1 at 0.1344 0.1006 0.5692; neighbours 1 Si at 1.63 Å, 3 Mn at 2.11–2.60 Å
O ×1 at 0.8114 0.4679 0.1214; neighbours 1 Si at 1.59 Å, 2 Mn at 2.06–2.17 Å
O ×1 at 0.3627 0.2523 0.6951; neighbours 2 Si at 1.65–1.69 Å, 1 Mn at 2.25 Å
O ×1 at 0.2850 0.4010 0.4832; neighbours 2 Si at 1.61–1.64 Å
O ×1 at 0.9080 0.3835 0.3709; neighbours 1 Si at 1.61 Å, 2 Mn at 1.99–2.08 Å
O ×1 at 0.7145 0.5948 0.5246; neighbours 2 Si at 1.62–1.64 Å
O ×1 at 0.5933 0.1770 0.2758; neighbours 1 Si at 1.60 Å, 2 Mn at 2.09–2.11 Å
O ×1 at 0.4267 0.8103 0.7290; neighbours 1 Si at 1.61 Å, 2 Mn at 2.09–2.18 Å
Volume 59.6 Å³ per formula unit, formation energy -1316 kJ/mol

Dy3Zr
Space group Pm-3m (No. 221), 4 atoms in the conventional cell
Cell: a = 4.819 Å
Dy ×3 at 0.0000 0.5000 0.5000; neighbours 8 Dy at 3.41 Å, 4 Zr at 3.41 Å
Zr ×1 at 0.0000 0.0000 0.0000; neighbours 12 Dy at 3.41 Å
Volume 111.9 Å³ per formula unit, formation energy 41 kJ/mol
Same arrangement of atoms: MgAu3, Pd3Zn, ZnAl3, Fe3Al